## Mixtures of solids and their lowest-energy products at 0 K (computed, from a machine-learned potential)

CrF3 + RuF3: no products of lower energy found

3 PuO2 + 4 La = 3 Pu + 2 La2O3
Formation energies (kcal/mol): PuO2 -249.5; La 0.0; Pu 0.0; La2O3 -428.3.
ΔE = 3×(0.0) + 2×(-428.3) − 3×(-249.5) − 4×(0.0) ≈ -108 ± 6 kcal/mol

WO2 + Th = W + ThO2
Formation energies (kcal/mol): WO2 -142; Th 0; W 0; ThO2 -295.
ΔE = 1×(0) + 1×(-295) − 1×(-142) − 1×(0) = -153 ± 1.8 kcal/mol

RhCl3 + CrCl3: no products of lower energy found

TiTe2 + Tb2Te3: no products of lower energy found

TbBr3 + Th: no products of lower energy found

Tm2Se3 + CaSe: no products of lower energy found

ZnO + PbO: no products of lower energy found

BeO + Cs: no products of lower energy found

YF3 + SiF4: no products of lower energy found

PrF3 + Mn: no products of lower energy found

LaCl3 + CCl4: no products of lower energy found

ZnF2 + 2 EuF2 = Zn + 2 EuF3
Formation energies (kJ/mol): ZnF2 -772.5; EuF2 -1205.4; Zn 0.0; EuF3 -1608.7.
ΔE = 1×(0.0) + 2×(-1608.7) − 1×(-772.5) − 2×(-1205.4) ≈ -34 ± 17 kJ/mol

Li2Te + TiTe2: no products of lower energy found

Li2Se + Cr2Se3: no products of lower energy found

5 Ho2Te3 + 10 Y = 10 HoTe + Y8Te3 + 2 YTe
Formation energies (kJ/mol): Ho2Te3 -794.7; Y 0.0; HoTe -296.4; Y8Te3 -935.5; YTe -296.4.
ΔE = 10×(-296.4) + 1×(-935.5) + 2×(-296.4) − 5×(-794.7) − 10×(0.0) ≈ -519 ± 130 kJ/mol

GaF3 + HgF2: no products of lower energy found

Dy2S3 + PtS2: no products of lower energy found

8 FeSe + 4 PuSe2 = 3 Fe + 5 FeSe2 + 2 Pu2Se3
Formation energies (kJ/mol): FeSe -56.72; PuSe2 -488.44; Fe 0.00; FeSe2 -123.50; Pu2Se3 -951.25.
ΔE = 3×(0.00) + 5×(-123.50) + 2×(-951.25) − 8×(-56.72) − 4×(-488.44) ≈ -112 ± 100 kJ/mol

Sc2O3 + 2 Y = 2 Sc + Y2O3
Formation energies (kJ/mol): Sc2O3 -1923; Y 0; Sc 0; Y2O3 -1924.
ΔE = 2×(0) + 1×(-1924) − 1×(-1923) − 2×(0) = -1 ± 13 kJ/mol

2 Rh2O3 + 3 Ce ⟶ 4 Rh + 3 CeO2   -25.74 ± 0.3 eV
2 PdO + Ti ⟶ 2 Pd + TiO2   -7.49 ± 0.1 eV
AlCl3 + 3 Cs ⟶ Al + 3 CsCl   -6.44 ± 0.14 eV
ZrSe2 + SiSe2: no products of lower energy found

ScBr3 + TlBr: no products of lower energy found
PrBr3 + HfBr4: no products of lower energy found
CeI3 + Th: no products of lower energy found
SnF2 + Au: no products of lower energy found

Ga2O3 + PtO2: no products of lower energy found
6 CuS + Sb2S3 ⟶ S + 2 Cu3SbS4   -0.54 ± 0.6 eV
Pm2O3 + Np: no products of lower energy found
TmCl3 + Cr: no products of lower energy found
HgSe + EuSe: no products of lower energy found
4 EuO + 3 ReO2 ⟶ Re + 2 Eu2ReO5   -6.12 ± 0.3 eV
32 CoS + 16 Ce ⟶ 23 Co + 8 Ce2S3 + Co9S8   -80.07 ± 1.4 eV
3 HfO2 + 4 Ho ⟶ 3 Hf + 2 Ho2O3   -4.24 ± 0.3 eV
ZrTe2 + Pb: no products of lower energy found
PmI3 + PdI2: no products of lower energy found

10 LuF3 + 3 Cs → Lu + 3 CsLu3F10
Formation energies (kcal/mol): LuF3 -402.3; Cs 0.0; Lu 0.0; CsLu3F10 -1360.6.
ΔE = 1×(0.0) + 3×(-1360.6) − 10×(-402.3) − 3×(0.0) ≈ -59 ± 18 kcal/mol

BeF2 + Pb: no products of lower energy found